Crystal structures (computed, ±0.7 kcal/mol per atom)

SrCoP2O8
Space group P-1 (No. 2), 24 atoms in the conventional cell
Cell: a = 5.447 Å, b = 6.656 Å, c = 8.870 Å, α = 110.55 °, β = 100.38 °, γ = 99.25 °
Sr ×2 at 0.2787 0.7630 0.0446
Co ×2 at 0.6529 0.8532 0.5612
P ×2 at 0.3798 0.4465 0.2458
P ×2 at 0.8665 0.0345 0.3122
O ×2 at 0.8660 0.5572 0.8642
O ×2 at 0.6062 0.5052 0.1827
O ×2 at 0.6320 0.7850 0.7405
O ×2 at 0.9229 0.1015 0.6968
O ×2 at 0.9481 0.7450 0.5521
O ×2 at 0.2531 0.9769 0.8565
O ×2 at 0.3995 0.6184 0.4266
O ×2 at 0.6400 0.9626 0.3850
Volume 143.7 Å³ per formula unit, formation energy -628 kcal/mol

SrCoP2O7
Space group P2_1/c (No. 14), 44 atoms in the conventional cell
Cell: a = 5.304 Å, b = 8.209 Å, c = 13.687 Å, β = 112.65 °
Sr ×4 at 0.0078 0.6620 0.7217
Co ×4 at 0.7162 0.8520 0.8944
P ×4 at 0.3343 0.8001 0.0193
P ×4 at 0.5826 0.4656 0.8347
O ×4 at 0.1132 0.8154 0.9092
O ×4 at 0.6233 0.6665 0.5270
O ×4 at 0.1941 0.9406 0.7060
O ×4 at 0.3193 0.8868 0.5497
O ×4 at 0.5220 0.8578 0.3479
O ×4 at 0.2680 0.9007 0.1003
O ×4 at 0.6828 0.6184 0.2343
Volume 137.5 Å³ per formula unit, formation energy -679 kcal/mol

SrZnCoP2O8
Space group P-1 (No. 2), 26 atoms in the conventional cell
Cell: a = 5.430 Å, b = 6.791 Å, c = 9.256 Å, α = 110.40 °, β = 101.89 °, γ = 98.07 °
Sr ×2 at 0.2458 0.7981 0.0512
Zn ×2 at 0.9893 0.3870 0.6428
Co ×2 at 0.6356 0.8480 0.5586
P ×2 at 0.3972 0.4217 0.2318
P ×2 at 0.8416 0.0226 0.3005
O ×2 at 0.8054 0.5540 0.8976
O ×2 at 0.6696 0.4723 0.2106
O ×2 at 0.6617 0.8033 0.7663
O ×2 at 0.9511 0.1143 0.6903
O ×2 at 0.0061 0.7437 0.5833
O ×2 at 0.2604 0.0026 0.8704
O ×2 at 0.3749 0.5868 0.3933
O ×2 at 0.6207 0.9504 0.3660
Volume 152.3 Å³ per formula unit, formation energy -770 kcal/mol

Co3P2Te2O14
Space group C2/m (No. 12), 42 atoms in the conventional cell
Cell: a = 17.964 Å, b = 5.642 Å, c = 4.604 Å, β = 101.57 °
Co ×4 at 0.2500 0.2500 0.0000
Co ×2 at 0.0000 0.5000 0.0000
Te ×4 at 0.4055 0.5000 0.9117
P ×4 at 0.3391 0.0000 0.5777
O ×4 at 0.4247 0.0000 0.6396
O ×8 at 0.4506 0.7517 0.1650
O ×4 at 0.3067 0.0000 0.2333
O ×8 at 0.3086 0.2199 0.7095
O ×4 at 0.3198 0.5000 0.1344
Volume 228.6 Å³ per formula unit, formation energy -725 kcal/mol

* * *

Crystal structures (±0.04 eV per atom)

Co3TiP4O16
Space group Pm (No. 6), 24 atoms in the conventional cell
Cell: a = 4.768 Å, b = 5.752 Å, c = 9.712 Å, β = 91.04 °
Ti ×1 at 0.0495 0.5000 0.7265
Co ×1 at 0.9553 0.0000 0.2723
Co ×1 at 0.5521 0.0000 0.7735
Co ×1 at 0.4357 0.5000 0.2280
P ×1 at 0.8870 0.5000 0.4051
P ×1 at 0.6332 0.5000 0.9106
P ×1 at 0.3981 0.0000 0.0939
P ×1 at 0.0802 0.0000 0.5895
O ×1 at 0.8367 0.5000 0.5617
O ×2 at 0.7342 0.2931 0.3351
O ×1 at 0.7700 0.0000 0.6064
O ×1 at 0.7133 0.0000 0.1228
O ×2 at 0.7872 0.2973 0.8368
O ×1 at 0.6705 0.5000 0.0638
O ×1 at 0.3366 0.0000 0.9429
O ×2 at 0.2527 0.7919 0.1693
O ×1 at 0.3241 0.5000 0.8683
O ×1 at 0.2001 0.5000 0.3857
O ×2 at 0.2262 0.7895 0.6645
O ×1 at 0.1567 0.0000 0.4377
Volume 266.3 Å³ per formula unit, formation energy -53.08 eV per formula unit

CoTiP2O8
Space group R3 (No. 146), 108 atoms in the conventional cell
Cell: a = 8.521 Å, c = 20.413 Å
Ti ×3 at 0.6667 0.3333 0.9793
Ti ×3 at 0.6667 0.3333 0.1904
Ti ×3 at 0.6667 0.3333 0.6873
Co ×3 at 0.6667 0.3333 0.3354
Co ×3 at 0.6667 0.3333 0.4750
Co ×3 at 0.6667 0.3333 0.8351
P ×9 at 0.3322 0.9627 0.9148
P ×9 at 0.7066 0.0033 0.7503
O ×9 at 0.4757 0.1469 0.6427
O ×9 at 0.1611 0.9794 0.9251
O ×9 at 0.3336 0.8732 0.8531
O ×9 at 0.4962 0.1584 0.9132
O ×9 at 0.8088 0.9984 0.8118
O ×9 at 0.5275 0.8345 0.7381
O ×9 at 0.6850 0.1713 0.7583
O ×9 at 0.6372 0.1335 0.0250
Volume 142.6 Å³ per formula unit, formation energy -30.45 eV per formula unit
Same arrangement of atoms: FeVP2O8, MnTiP2O8, NiTiP2O8, NiMnP2O8

CoTiP2O8
Space group P2_1/m (No. 11), 24 atoms in the conventional cell
Cell: a = 4.819 Å, b = 5.799 Å, c = 9.792 Å, β = 90.66 °
Ti ×2 at 0.9536 0.7500 0.7743
Co ×2 at 0.4496 0.2500 0.7277
P ×2 at 0.9215 0.2500 0.9072
P ×2 at 0.3730 0.7500 0.5945
O ×2 at 0.1565 0.7500 0.9408
O ×2 at 0.2294 0.2500 0.8945
O ×2 at 0.6789 0.7500 0.6377
O ×2 at 0.6607 0.2500 0.5562
O ×4 at 0.7787 0.0411 0.8343
O ×4 at 0.2191 0.5492 0.6684
Volume 136.8 Å³ per formula unit, formation energy -30.26 eV per formula unit

CoTi4P6O24
Space group R-3 (No. 148), 105 atoms in the conventional cell
Cell: a = 8.532 Å, c = 20.474 Å
Ti ×6 at 0.3333 0.6667 0.0205
Ti ×6 at 0.3333 0.6667 0.5353
Co ×3 at 0.3333 0.6667 0.1667
P ×18 at 0.7076 0.9924 0.2461
O ×18 at 0.1499 0.5096 0.0901
O ×18 at 0.8400 0.5296 0.2524
O ×18 at 0.1408 0.6541 0.9749
O ×18 at 0.6565 0.5143 0.1469
Volume 430.2 Å³ per formula unit, formation energy -95.76 eV per formula unit
Same arrangement of atoms: CaZr4P6O24, MgTi4P6O24, CdZr4P6O24

Co2Ti3VP6O24
Space group R3 (No. 146), 108 atoms in the conventional cell
Cell: a = 8.539 Å, c = 20.449 Å
Ti ×3 at 0.0000 0.0000 0.3540
Ti ×3 at 0.0000 0.0000 0.1419
Ti ×3 at 0.0000 0.0000 0.6462
V ×3 at 0.0000 0.0000 0.8602
Co ×3 at 0.0000 0.0000 0.0012
Co ×3 at 0.0000 0.0000 0.5001
P ×9 at 0.6283 0.6707 0.4181
P ×9 at 0.6666 0.0369 0.5823
O ×9 at 0.8211 0.8049 0.6911
O ×9 at 0.6437 0.5015 0.4073
O ×9 at 0.5304 0.6684 0.4794
O ×9 at 0.8206 0.8372 0.4227
O ×9 at 0.6639 0.1302 0.5207
O ×9 at 0.4974 0.8518 0.5932
O ×9 at 0.8333 0.0115 0.5779
O ×9 at 0.8046 0.9867 0.3093
Volume 430.2 Å³ per formula unit, formation energy -93.88 eV per formula unit
Same arrangement of atoms: CrFe3Sn2P6O24, Co2FeTi3P6O24, Co2CrTi3P6O24, Mn2Fe3NbP6O24

CoU2P2O22
Space group P2_1/c (No. 14), 54 atoms in the conventional cell
Cell: a = 7.012 Å, b = 15.543 Å, c = 9.906 Å, β = 134.72 °
U ×4 at 0.0802 0.3068 0.0065
Co ×2 at 0.5000 0.0000 0.0000
P ×4 at 0.5869 0.2536 0.0081
O ×4 at 0.7473 0.3094 0.6795
O ×4 at 0.4310 0.3052 0.3305
O ×4 at 0.3897 0.3052 0.9933
O ×4 at 0.7766 0.3128 0.0265
O ×4 at 0.0626 0.1925 0.0021
O ×4 at 0.1034 0.4210 0.0137
O ×4 at 0.5446 0.4513 0.6824
O ×4 at 0.3153 0.9156 0.9996
O ×4 at 0.7970 0.9328 0.1357
O ×4 at 0.7172 0.4543 0.2128
O ×4 at 0.8801 0.4974 0.2398
Volume 383.6 Å³ per formula unit, formation energy -34.38 eV per formula unit